Relaxed crystal structures (calculated, from a machine-learned potential, ±1.2 kcal/mol per atom)

CaBSiO5
Space group P2_1/c (No. 14), 32 atoms in the conventional cell
Cell: a = 4.874 Å, b = 7.654 Å, c = 9.475 Å, β = 91.21 °
Ca ×4 at 0.9961 0.6140 0.8349
Si ×4 at 0.4700 0.7583 0.5850
B ×4 at 0.5731 0.9083 0.8325
O ×4 at 0.2362 0.8965 0.5495
O ×4 at 0.6534 0.7982 0.9512
O ×4 at 0.6912 0.8331 0.7046
O ×4 at 0.3257 0.5845 0.6517
O ×4 at 0.2647 0.9042 0.8121
Volume 88.3 Å³ per formula unit, formation energy -526 kcal/mol

LaBi5O9
Space group P1 (No. 1), 15 atoms in the conventional cell
Cell: a = 4.002 Å, b = 6.851 Å, c = 9.400 Å, α = 96.95 °, β = 101.87 °, γ = 91.18 °
La ×1 at 0.5028 0.4877 0.9986
Bi ×1 at 0.3260 0.0899 0.6793
Bi ×1 at 0.1607 0.4084 0.3392
Bi ×1 at 0.6298 0.8622 0.3484
Bi ×1 at 0.8253 0.6051 0.6697
Bi ×1 at 0.0469 0.9935 0.0399
O ×1 at 0.3772 0.4310 0.7063
O ×1 at 0.0480 0.3485 0.1056
O ×1 at 0.1852 0.0400 0.2772
O ×1 at 0.4280 0.1327 0.9018
O ×1 at 0.2599 0.7160 0.4537
O ×1 at 0.6374 0.5265 0.2815
O ×1 at 0.5453 0.8328 0.1092
O ×1 at 0.9593 0.6385 0.8950
O ×1 at 0.8165 0.9340 0.6915
Volume 250.1 Å³ per formula unit, formation energy -541 kcal/mol

Rb3NdN6
Space group C2/c (No. 15), 40 atoms in the conventional cell
Cell: a = 11.649 Å, b = 11.034 Å, c = 7.718 Å, β = 102.74 °
Rb ×8 at 0.2178 0.4105 0.0475
Rb ×4 at 0.5000 0.4705 0.7500
Nd ×4 at 0.7500 0.2500 0.0000
N ×8 at 0.6595 0.3791 0.0766
N ×8 at 0.5394 0.1520 0.8041
N ×8 at 0.7635 0.1667 0.2241
Volume 241.9 Å³ per formula unit, formation energy 147 kcal/mol

RbMg14HfO15
Space group Pmm2 (No. 25), 31 atoms in the conventional cell
Cell: a = 4.344 Å, b = 8.709 Å, c = 8.592 Å
Rb ×1 at 0.0000 0.5000 0.9531
Hf ×1 at 0.0000 0.0000 0.4946
Mg ×1 at 0.0000 0.0000 0.0067
Mg ×1 at 0.0000 0.5000 0.5031
Mg ×2 at 0.5000 0.7503 0.0073
Mg ×2 at 0.5000 0.7428 0.4968
Mg ×1 at 0.5000 0.5000 0.7294
Mg ×1 at 0.5000 0.0000 0.7623
Mg ×1 at 0.5000 0.5000 0.2540
Mg ×1 at 0.5000 0.0000 0.2411
Mg ×2 at 0.0000 0.7614 0.7536
Mg ×2 at 0.0000 0.7374 0.2419
O ×1 at 0.0000 0.0000 0.7486
O ×1 at 0.0000 0.5000 0.2730
O ×1 at 0.0000 0.0000 0.2494
O ×2 at 0.5000 0.7530 0.7513
O ×2 at 0.5000 0.7557 0.2543
O ×1 at 0.5000 0.5000 0.0289
O ×1 at 0.5000 0.0000 0.0011
O ×1 at 0.5000 0.5000 0.4943
O ×1 at 0.5000 0.0000 0.5007
O ×2 at 0.0000 0.7780 0.0015
O ×2 at 0.0000 0.7546 0.4981
Volume 325.1 Å³ per formula unit, formation energy -1912 kcal/mol

HfRuSb
Space group F-43m (No. 216), 12 atoms in the conventional cell
Cell: a = 6.245 Å
Hf ×4 at 0.7500 0.2500 0.2500
Sb ×4 at 0.2500 0.7500 0.7500
Ru ×4 at 0.0000 0.5000 0.5000
Volume 60.9 Å³ per formula unit, formation energy -40 kcal/mol
Same arrangement of atoms: KBaSn, TiPtSi, TiPtPb, LiMgP

AlPO4
Space group Pbca (No. 61), 192 atoms in the conventional cell
Cell: a = 13.982 Å, b = 15.118 Å, c = 17.443 Å
Al ×8 at 0.0752 0.1002 0.9255
Al ×8 at 0.2159 0.8386 0.0377
Al ×8 at 0.5555 0.5987 0.4330
Al ×8 at 0.5589 0.7252 0.6599
P ×8 at 0.0595 0.7275 0.6589
P ×8 at 0.0784 0.3990 0.0754
P ×8 at 0.9472 0.0982 0.0705
P ×8 at 0.2183 0.8416 0.4571
O ×8 at 0.9539 0.5090 0.8995
O ×8 at 0.4677 0.6788 0.8618
O ×8 at 0.1479 0.6012 0.4726
O ×8 at 0.3468 0.1784 0.8897
O ×8 at 0.4609 0.4947 0.8979
O ×8 at 0.6429 0.8107 0.3862
O ×8 at 0.0286 0.1222 0.0161
O ×8 at 0.8368 0.3928 0.9821
O ×8 at 0.3014 0.8969 0.4291
O ×8 at 0.0795 0.7160 0.7434
O ×8 at 0.5521 0.8367 0.6366
O ×8 at 0.0487 0.6744 0.1412
O ×8 at 0.5369 0.1226 0.0034
O ×8 at 0.7432 0.2560 0.0083
O ×8 at 0.4553 0.8312 0.1339
O ×8 at 0.1868 0.1027 0.5707
Volume 115.2 Å³ per formula unit, formation energy -413 kcal/mol

HoNi2Ge2
Space group I4/mmm (No. 139), 10 atoms in the conventional cell
Cell: a = 4.005 Å, c = 9.798 Å
Ho ×2 at 0.5000 0.5000 0.5000
Ni ×4 at 0.5000 0.0000 0.2500
Ge ×4 at 0.5000 0.5000 0.1267
Volume 78.6 Å³ per formula unit, formation energy -88 kcal/mol
Same arrangement of atoms: SrPd2As2, LaIr2Si2, NdCu2Ge2, HoPd2Ge2

HgTe2O2F10
Space group C2/c (No. 15), 60 atoms in the conventional cell
Cell: a = 18.617 Å, b = 8.653 Å, c = 5.753 Å, β = 95.86 °
Hg ×4 at 0.5000 0.8736 0.7500
Te ×8 at 0.8707 0.2457 0.3349
O ×8 at 0.9363 0.3949 0.4466
F ×8 at 0.9138 0.2337 0.0597
F ×8 at 0.8079 0.0980 0.2146
F ×8 at 0.8098 0.3931 0.2005
F ×8 at 0.8246 0.2463 0.6015
F ×8 at 0.9298 0.0891 0.4585
Volume 230.5 Å³ per formula unit, formation energy -631 kcal/mol

Relaxed crystal structure (±0.7 kcal/mol per atom)

### Na2PbO2
Space group Pbcn (No. 60), 40 atoms in the conventional cell
Cell: a = 16.675 Å, b = 6.871 Å, c = 5.912 Å
Na ×8; neighbours 3 O at 2.24–2.29 Å
Na ×4; neighbours 6 O at 2.39–2.69 Å
Na ×4; neighbours 6 O at 2.35–2.64 Å
Pb ×8; neighbours 3 O at 2.11–2.22 Å
O ×8; neighbours 1 Pb at 2.11 Å, 5 Na at 2.24–2.64 Å
O ×8; neighbours 2 Pb at 2.21 Å, 4 Na at 2.29–2.69 Å
Volume 84.7 Å³ per formula unit, formation energy -167 kcal/mol